Crystal structures (calculated, ±0.03 eV/atom)

Ba2MgWO6
Space group Fm-3m (No. 225), 40 atoms in the conventional cell
Cell: a = 8.066 Å
Ba ×8; neighbours 12 O at 2.85 Å
Mg ×4; neighbours 6 O at 2.11 Å
W ×4; neighbours 6 O at 1.92 Å
O ×24; neighbours 1 W at 1.92 Å, 1 Mg at 2.11 Å, 4 Ba at 2.85 Å
Volume 131.2 Å³ per formula unit, formation energy -3.051 eV/atom

Ba2MgZnWO6
Space group P1 (No. 1), 11 atoms in the conventional cell
Cell: a = 5.584 Å, b = 5.697 Å, c = 5.861 Å, α = 69.07 °, β = 61.64 °, γ = 89.55 °
Ba ×1; neighbours 11 O at 2.62–3.60 Å
Ba ×1; neighbours 11 O at 2.58–3.60 Å
Mg ×1; neighbours 5 O at 1.96–2.09 Å
Zn ×1; neighbours 5 O at 1.96–2.12 Å
W ×1; neighbours 6 O at 1.99–2.08 Å
O ×1; neighbours 1 Zn at 2.05 Å, 1 W at 2.08 Å, 1 Mg at 2.09 Å, 4 Ba at 2.82–3.60 Å
O ×1; neighbours 1 Mg at 2.04 Å, 1 W at 2.07 Å, 1 Zn at 2.12 Å, 4 Ba at 2.83–3.60 Å
O ×1; neighbours 1 Zn at 1.96 Å, 1 W at 2.01 Å, 3 Ba at 2.58–2.82 Å
O ×1; neighbours 1 Mg at 2.05 Å, 1 W at 2.07 Å, 1 Zn at 2.09 Å, 4 Ba at 2.79–3.52 Å
O ×1; neighbours 1 Mg at 1.96 Å, 1 W at 1.99 Å, 3 Ba at 2.62–2.82 Å
O ×1; neighbours 1 Mg at 2.06 Å, 1 Zn at 2.08 Å, 1 W at 2.08 Å, 4 Ba at 2.82–3.53 Å
Volume 150.3 Å³ per formula unit, formation energy -2.445 eV/atom

Ba2MgZnWO6
Space group Immm (No. 71), 22 atoms in the conventional cell
Cell: a = 5.611 Å, b = 5.778 Å, c = 9.888 Å
Ba ×4; neighbours 12 O at 2.80–3.63 Å
Mg ×2; neighbours 4 O at 1.95 Å
Zn ×2; neighbours 4 O at 1.97 Å
W ×2; neighbours 6 O at 2.01–2.06 Å
O ×8; neighbours 1 Mg at 1.95 Å, 1 Zn at 1.97 Å, 1 W at 2.06 Å, 4 Ba at 2.80–3.63 Å
O ×4; neighbours 1 W at 2.01 Å, 4 Ba at 2.81–3.08 Å
Volume 160.3 Å³ per formula unit, formation energy -2.288 eV/atom

BaMg6YO8
Space group P4mm (No. 99), 16 atoms in the conventional cell
Cell: a = 4.130 Å, c = 13.530 Å
Ba ×1; neighbours 4 O at 2.57 Å
Y ×1; neighbours 5 O at 2.17–2.33 Å
Mg ×1; neighbours 6 O at 2.00–2.53 Å
Mg ×1; neighbours 6 O at 2.07–2.16 Å
Mg ×2; neighbours 5 O at 2.03–2.09 Å
Mg ×2; neighbours 5 O at 2.07–2.29 Å
O ×1; neighbours 5 Mg at 2.09–2.53 Å, 1 Y at 2.33 Å
O ×1; neighbours 5 Mg at 2.00–2.07 Å
O ×1; neighbours 5 Mg at 2.07–2.16 Å
O ×1; neighbours 5 Mg at 2.07 Å
O ×2; neighbours 2 Y at 2.17 Å, 2 Ba at 2.57 Å
O ×2; neighbours 6 Mg at 2.03–2.29 Å
Volume 230.8 Å³ per formula unit, formation energy -2.951 eV/atom